## Crystal structures of LiMnS2O8 (computed, machine-learned potential, ±1.9 kcal/mol)

a) Pc, 135.7 Å³ per formula unit, relative energy 0.0 kcal/mol
   Li: 4 to 6 O at 1.85–2.44 Å
   Mn: 6 O at 1.87–2.26 Å
   S: 4 O at 1.41–1.54 Å
   O: 1 S at 1.41–1.54 Å, 0 to 2 Li at 1.85–2.44 Å, 0 to 1 Mn at 1.87–2.26 Å
b) P1, 144.7 Å³ per formula unit, relative energy 4.2 kcal/mol
   Li: 4 to 6 O at 1.86–2.25 Å
   Mn: 6 O at 1.87–2.22 Å
   S: 4 O at 1.42–1.53 Å
   O: 1 S at 1.42–1.53 Å, 0 to 2 Li at 1.86–2.25 Å, 0 to 1 Mn at 1.87–2.22 Å
c) P1, 145.0 Å³ per formula unit, relative energy 2.4 kcal/mol
   Li: 4 to 6 O at 1.89–2.41 Å
   Mn: 6 O at 1.88–2.26 Å
   S: 4 O at 1.42–1.51 Å
   O: 1 S at 1.42–1.51 Å, 0 to 1 Mn at 1.88–2.26 Å, 0 to 2 Li at 1.89–2.41 Å